Relaxed crystal structures (computed, ±0.7 kcal/mol per atom)

Li5Cu3Ti2O10
Space group P-1 (No. 2), 20 atoms in the conventional cell
Cell: a = 5.013 Å, b = 5.383 Å, c = 7.504 Å, α = 104.06 °, β = 102.59 °, γ = 104.72 °
Li ×2 at 0.2137 0.8894 0.3864; neighbours 5 O at 1.97–2.17 Å
Li ×2 at 0.3999 0.3056 0.7962; neighbours 6 O at 2.00–2.39 Å
Li ×1 at 0.5000 0.5000 0.5000; neighbours 6 O at 1.97–2.20 Å
Ti ×2 at 0.1033 0.7030 0.6914; neighbours 6 O at 1.85–2.09 Å
Cu ×1 at 0.0000 0.5000 0.0000; neighbours 4 O at 1.84–1.87 Å
Cu ×2 at 0.6994 0.8911 0.9025; neighbours 6 O at 1.93–2.46 Å
O ×2 at 0.0605 0.0385 0.8377; neighbours 2 Cu at 1.94–2.00 Å, 1 Ti at 1.96 Å, 2 Li at 2.07–2.11 Å
O ×2 at 0.3274 0.6636 0.9364; neighbours 3 Cu at 1.87–2.46 Å, 1 Ti at 2.02 Å, 2 Li at 2.11 Å
O ×2 at 0.1340 0.3323 0.5463; neighbours 2 Ti at 1.85–2.09 Å, 3 Li at 1.97–2.11 Å
O ×2 at 0.2187 0.5192 0.2369; neighbours 2 Cu at 1.84–2.38 Å, 3 Li at 2.00–2.20 Å, 1 Ti at 2.01 Å
O ×2 at 0.4538 0.8782 0.6612; neighbours 1 Ti at 1.86 Å, 1 Cu at 1.93 Å, 4 Li at 1.97–2.39 Å
Volume 181.3 Å³ per formula unit, formation energy -971 kcal/mol

---

Li4Cu2Ti3V3O16
Space group P1 (No. 1), 28 atoms in the conventional cell
Cell: a = 5.786 Å, b = 5.817 Å, c = 9.693 Å, α = 91.95 °, β = 92.29 °, γ = 119.40 °
Li ×1 at 0.3719 0.6818 0.9022; neighbours 4 O at 1.92–2.04 Å
Li ×1 at 0.9409 0.9732 0.9903; neighbours 4 O at 1.80–1.97 Å
Li ×1 at 0.0021 0.9775 0.4955; neighbours 4 O at 1.78–1.96 Å
Li ×1 at 0.6600 0.3560 0.4004; neighbours 4 O at 1.89–2.02 Å
Ti ×1 at 0.6381 0.8713 0.2223; neighbours 6 O at 1.78–2.16 Å, 1 Ti at 2.86 Å
Ti ×1 at 0.1108 0.7953 0.2219; neighbours 6 O at 1.80–2.26 Å, 1 Ti at 2.86 Å
Ti ×1 at 0.8121 0.6537 0.7071; neighbours 6 O at 1.83–2.18 Å, 1 V at 2.89 Å
V ×1 at 0.1780 0.3331 0.2026; neighbours 6 O at 1.68–2.19 Å
V ×1 at 0.3529 0.1317 0.7114; neighbours 6 O at 1.85–2.14 Å, 1 Ti at 2.89 Å
V ×1 at 0.8844 0.1952 0.7229; neighbours 6 O at 1.69–2.14 Å
Cu ×1 at 0.3303 0.6583 0.4885; neighbours 5 O at 1.96–2.31 Å
Cu ×1 at 0.6714 0.3413 0.9880; neighbours 6 O at 1.97–2.45 Å
O ×1 at 0.6851 0.8280 0.6024; neighbours 1 Ti at 1.83 Å, 1 Li at 1.96 Å, 1 Cu at 2.04 Å, 1 V at 2.14 Å
O ×1 at 0.4738 0.0067 0.3198; neighbours 2 Ti at 1.78–2.01 Å, 1 Li at 1.89 Å
O ×1 at 0.3051 0.6685 0.1079; neighbours 2 Ti at 1.96 Å, 1 V at 1.99 Å, 1 Li at 2.04 Å
O ×1 at 0.9955 0.0214 0.3146; neighbours 1 Li at 1.78 Å, 2 Ti at 1.95 Å, 1 V at 1.98 Å
O ×1 at 0.0267 0.9913 0.8135; neighbours 1 Li at 1.80 Å, 2 V at 1.96–1.97 Å, 1 Ti at 1.96 Å
O ×1 at 0.1626 0.8094 0.6054; neighbours 1 V at 1.88 Å, 1 Li at 1.96 Å, 1 Cu at 1.96 Å, 1 Ti at 2.08 Å
O ×1 at 0.4817 0.5484 0.3346; neighbours 1 V at 1.96 Å, 1 Li at 1.96 Å, 1 Cu at 2.00 Å, 1 Ti at 2.02 Å
O ×1 at 0.0238 0.5315 0.3360; neighbours 1 Ti at 1.80 Å, 1 Li at 1.98 Å, 1 Cu at 2.08 Å, 1 V at 2.19 Å
O ×1 at 0.8085 0.6764 0.1034; neighbours 2 Ti at 1.86–2.16 Å, 1 Li at 1.92 Å, 1 Cu at 1.99 Å
O ×1 at 0.1870 0.2860 0.6136; neighbours 2 V at 1.86–1.94 Å, 1 Li at 1.89 Å, 1 Cu at 2.31 Å
O ×1 at 0.0157 0.4816 0.8208; neighbours 1 V at 1.69 Å, 1 Li at 1.92 Å, 1 Ti at 2.18 Å, 1 Cu at 2.45 Å
O ×1 at 0.5570 0.4949 0.8357; neighbours 1 Ti at 1.86 Å, 1 Li at 1.97 Å, 1 Cu at 2.00 Å, 1 V at 2.14 Å
O ×1 at 0.6784 0.3123 0.6055; neighbours 1 Ti at 1.95 Å, 2 V at 1.98–2.00 Å, 1 Li at 2.02 Å
O ×1 at 0.8192 0.1658 0.1040; neighbours 1 Li at 1.93 Å, 1 Ti at 1.95 Å, 1 Cu at 1.97 Å, 1 V at 1.99 Å
O ×1 at 0.5461 0.0457 0.8352; neighbours 2 V at 1.85–2.08 Å, 1 Li at 1.99 Å, 1 Cu at 2.05 Å
O ×1 at 0.2811 0.1637 0.1022; neighbours 1 V at 1.68 Å, 1 Li at 1.97 Å, 1 Ti at 2.26 Å, 1 Cu at 2.32 Å
Volume 283.4 Å³ per formula unit, formation energy -1594 kcal/mol